Crystal structures (calculated, machine-learned potential, ±0.03 eV per atom)

### PbC2N4S2Cl2
Space group Pc (No. 7), 44 atoms in the conventional cell
Cell: a = 10.851 Å, b = 4.498 Å, c = 18.947 Å, β = 95.19 °
Pb ×2; neighbours 3 N at 2.47–3.06 Å, 2 Cl at 2.64–2.95 Å, 1 S at 3.46 Å
Pb ×2; neighbours 4 Cl at 2.66–3.21 Å, 1 S at 2.93 Å
C ×2; neighbours 2 N at 1.38 Å, 1 S at 1.59 Å
C ×2; neighbours 2 N at 1.38 Å, 1 S at 1.60 Å
C ×2; neighbours 2 N at 1.16–1.34 Å
C ×2; neighbours 2 N at 1.18–1.31 Å
S ×2; neighbours 1 C at 1.59 Å, 1 Pb at 3.46 Å
S ×2; neighbours 1 C at 1.60 Å, 1 Pb at 2.93 Å
S ×2; neighbours 1 N at 1.62 Å, 1 Cl at 2.23 Å
S ×2; neighbours 1 N at 1.64 Å, 1 Cl at 2.10 Å
N ×2; neighbours 1 N at 1.29 Å, 1 C at 1.38 Å
N ×2; neighbours 1 N at 1.29 Å, 1 C at 1.38 Å
N ×2; neighbours 1 N at 1.29 Å, 1 C at 1.38 Å
N ×2; neighbours 1 N at 1.29 Å, 1 C at 1.38 Å
N ×2; neighbours 1 C at 1.34 Å, 1 S at 1.62 Å, 1 Pb at 2.47 Å
N ×2; neighbours 1 C at 1.31 Å, 1 S at 1.64 Å, 1 Pb at 3.06 Å
N ×2; neighbours 1 C at 1.16 Å
N ×2; neighbours 1 C at 1.18 Å, 1 Pb at 2.60 Å
Cl ×2; neighbours 2 Pb at 2.64–2.95 Å
Cl ×2; neighbours 2 Pb at 2.66–2.92 Å
Cl ×2; neighbours 1 S at 2.10 Å
Cl ×2; neighbours 1 S at 2.23 Å, 2 Pb at 2.94–3.21 Å
Volume 230.2 Å³ per formula unit, formation energy 5.15 eV per formula unit

---

### PbCNSCl
Space group Pnma (No. 62), 20 atoms in the conventional cell
Cell: a = 10.096 Å, b = 4.208 Å, c = 9.510 Å
Pb ×4; neighbours 2 N at 2.81 Å, 3 Cl at 2.89 Å, 3 S at 3.07–3.11 Å
C ×4; neighbours 1 N at 1.17 Å, 1 S at 1.65 Å
S ×4; neighbours 1 C at 1.65 Å, 3 Pb at 3.07–3.11 Å
N ×4; neighbours 1 C at 1.17 Å, 2 Pb at 2.81 Å
Cl ×4; neighbours 3 Pb at 2.89 Å
Volume 101.0 Å³ per formula unit, formation energy -1.36 eV per formula unit

---

### PdC9N3Cl5
Space group P1 (No. 1), 72 atoms in the conventional cell
Cell: a = 8.247 Å, b = 12.937 Å, c = 14.425 Å, α = 85.43 °, β = 74.54 °, γ = 81.07 °
Pd: neighbours 0 to 1 C at 1.89–1.94 Å, 3 to 5 Cl at 2.24–2.86 Å
C: neighbours 0 to 1 N at 1.18–1.37 Å, 0 to 1 C at 1.20–1.34 Å, 0 to 1 Cl at 1.62–1.77 Å, 0 to 1 Pd at 1.89–1.94 Å
N: neighbours 2 C at 1.18–1.37 Å
Cl: neighbours 0 to 1 C at 1.62–1.77 Å, 0 to 2 Pd at 2.24–2.86 Å
Volume 366.0 Å³ per formula unit, formation energy 13.66 eV per formula unit

---

### PtC8N2Cl6
Space group P1 (No. 1), 17 atoms in the conventional cell
Cell: a = 6.487 Å, b = 7.409 Å, c = 8.171 Å, α = 106.54 °, β = 99.79 °, γ = 96.86 °
Pt ×1; neighbours 6 Cl at 2.25–2.48 Å
C ×1; neighbours 3 C at 1.32–1.43 Å
C ×1; neighbours 1 N at 1.16 Å, 1 C at 1.41 Å
C ×1; neighbours 2 C at 1.40–1.43 Å
C ×1; neighbours 2 C at 1.32–1.40 Å, 1 Cl at 1.68 Å
C ×1; neighbours 2 C at 1.41–1.43 Å
C ×1; neighbours 2 C at 1.32–1.41 Å, 1 Cl at 1.69 Å
C ×1; neighbours 2 C at 1.32–1.43 Å, 1 N at 1.33 Å
C ×1; neighbours 1 N at 1.18 Å
N ×1; neighbours 1 C at 1.16 Å
N ×1; neighbours 2 C at 1.18–1.33 Å
Cl ×1; neighbours 1 Pt at 2.30 Å
Cl ×1; neighbours 1 C at 1.69 Å, 1 Pt at 2.47 Å
Cl ×1; neighbours 1 C at 1.68 Å, 1 Pt at 2.48 Å
Cl ×1; neighbours 1 Pt at 2.31 Å
Cl ×1; neighbours 1 Pt at 2.25 Å
Cl ×1; neighbours 1 Pt at 2.25 Å
Volume 365.1 Å³ per formula unit, formation energy 12.24 eV per formula unit